## Crystal structures of KSrWSbO6 (computed, ±1.5 kcal/mol)

1) P1, 148.6 Å³ per formula unit, energy above the lowest 0.0 kcal/mol; a = 8.359 Å, b = 8.433 Å, c = 8.453 Å, α = 88.7 °, β = 87.1 °, γ = 87.8 °
   K: 10 to 12 O at 2.46–3.52 Å
   Sr: 7 to 11 O at 2.42–3.37 Å
   Sb: 3 O at 1.94–2.03 Å
   W: 6 O at 1.78–2.21 Å
   O: 1 W at 1.78–2.21 Å, 0 to 2 Sr at 2.42–3.37 Å, 1 to 2 K at 2.46–3.52 Å, 0 to 1 Sb at 1.94–2.03 Å

2) R3, 159.1 Å³ per formula unit, energy above the lowest 2.3 kcal/mol; a = 5.741 Å, c = 16.718 Å
   K: 9 O at 2.68–3.38 Å
   Sr: 9 O at 2.45–3.32 Å
   Sb: 3 O at 1.99 Å
   W: 6 O at 1.78–2.16 Å
   O: 1 W at 1.78–2.16 Å, 1 to 2 Sr at 2.45–3.32 Å, 1 to 2 K at 2.68–3.38 Å, 0 to 1 Sb at 1.99 Å

## Crystal structures of KTaF6 (±1.2 kcal/mol)

1) P4_2/mcm, 131.2 Å³ per formula unit, relative energy 0.0 kcal/mol; a = 5.223 Å, c = 9.616 Å
   K (0.000, 0.000, 0.750): 8 F at 2.58–3.00 Å
   Ta (0.500, 0.500, 0.000): 6 F at 1.90 Å
   F (0.242, 0.242, 0.000): 1 Ta at 1.91 Å, 2 K at 3.00 Å
   F (0.317, 0.683, 0.862): 1 Ta at 1.90 Å, 1 K at 2.58 Å

2) P4_2/mcm, 130.7 Å³ per formula unit, relative energy 0.0 kcal/mol; a = 5.220 Å, c = 9.595 Å
   K (0.000, 0.000, 0.750): 8 F at 2.57–2.99 Å
   Ta (0.500, 0.500, 0.000): 6 F at 1.90 Å
   F (0.242, 0.242, 0.000): 1 Ta at 1.91 Å, 2 K at 2.99 Å
   F (0.317, 0.683, 0.861): 1 Ta at 1.90 Å, 1 K at 2.57 Å

## Crystal structures of KTbEuNbO6 (±6 kJ/mol)

a) F-43m, 139.3 Å³ per formula unit, energy above the lowest 13.3 kJ/mol
   K: 12 O at 2.91 Å
   Tb: 6 O at 2.14 Å
   Eu: 12 O at 2.91 Å
   Nb: 6 O at 1.98 Å
   O: 1 Nb at 1.98 Å, 1 Tb at 2.14 Å, 2 K at 2.91 Å, 2 Eu at 2.91 Å

b) P4_2/mmc, 139.3 Å³ per formula unit, energy above the lowest 0.0 kJ/mol
   K: 12 O at 2.91–2.97 Å
   Tb: 6 O at 2.14 Å
   Eu: 12 O at 2.85–2.91 Å
   Nb: 6 O at 1.97 Å
   O: 1 Nb at 1.98 Å, 1 Tb at 2.14 Å, 2 Eu at 2.85 Å, 2 K at 2.97 Å
   O: 1 Nb at 1.97 Å, 1 Tb at 2.14 Å, 2 K at 2.91 Å, 2 Eu at 2.91 Å

## Crystal structures of KTe (±1.3 kJ/mol)

1) P6_3/mmc, 80.7 Å³ per formula unit, relative energy 0.3 kJ/mol
   K: 6 Te at 3.59 Å, 6 K at 4.42 Å
   K: 6 Te at 3.48 Å, 6 K at 4.42 Å
   Te: 1 Te at 2.80 Å, 6 K at 3.48–3.59 Å

2) P-62m, 82.9 Å³ per formula unit, relative energy 0.0 kJ/mol
   K: 6 Te at 3.55–3.58 Å, 6 K at 4.51 Å
   K: 6 Te at 3.50–3.52 Å, 6 K at 4.51 Å
   Te: 1 Te at 2.78 Å, 6 K at 3.52–3.55 Å
   Te: 1 Te at 2.80 Å, 6 K at 3.50–3.58 Å

## Crystal structures of KTeO4 (±4 kJ/mol)

A) C2/c, 88.1 Å³ per formula unit, energy above the lowest 63.1 kJ/mol
   K: 10 O at 2.65–3.47 Å
   Te: 6 O at 1.88–2.00 Å
   O: 1 to 2 Te at 1.88–2.00 Å, 2 to 3 K at 2.65–3.47 Å

B) P2_1/c, 104.5 Å³ per formula unit, energy above the lowest 16.6 kJ/mol
   K: 6 to 9 O at 2.60–3.19 Å
   Te: 4 to 5 O at 1.80–2.16 Å
   O: 0 to 2 Te at 1.80–2.16 Å, 1 to 3 K at 2.60–3.19 Å, 0 to 1 O at 1.20 Å

C) P2_1/c, 97.4 Å³ per formula unit, energy above the lowest 0.0 kJ/mol
   K: 8 to 12 O at 2.59–3.55 Å
   Te: 3 to 6 O at 1.82–2.04 Å
   O: 0 to 2 Te at 1.82–2.04 Å, 2 to 3 K at 2.59–3.55 Å, 0 to 1 O at 1.21 Å

## Crystal structures of KTeOF3 (±7 meV/atom)

a) P2_1, 106.0 Å³ per formula unit, energy above the lowest 58 meV/atom; a = 6.100 Å, b = 5.350 Å, c = 6.508 Å, β = 93.3 °
   K (0.988, 0.379, 0.762): 3 O at 2.62–3.00 Å, 5 F at 2.68–2.87 Å
   Te (0.389, 0.900, 0.737): 1 O at 1.79 Å, 3 F at 1.91–2.03 Å
   O (0.138, 0.856, 0.861): 1 Te at 1.79 Å, 3 K at 2.62–3.00 Å
   F (0.287, 0.647, 0.523): 1 Te at 2.02 Å, 2 K at 2.73–2.85 Å
   F (0.733, 0.615, 0.474): 1 Te at 1.91 Å, 2 K at 2.68–2.75 Å
   F (0.569, 0.736, 0.122): 1 Te at 2.03 Å, 1 K at 2.87 Å

b) P4_2/n, 97.4 Å³ per formula unit, energy above the lowest 0 meV/atom; a = 9.980 Å, c = 7.819 Å; origin choice 2
   K (0.750, 0.750, 0.250): 4 F at 2.60 Å, 4 O at 3.37 Å
   K (0.750, 0.750, 0.750): 8 F at 2.64–2.73 Å
   K (0.000, 0.500, 0.000): 6 F at 2.65–2.78 Å, 2 O at 2.75 Å
   Te (0.906, 0.120, 0.961): 2 O at 1.91–2.04 Å, 3 F at 1.99–2.06 Å
   O (0.505, 0.969, 0.349): 2 Te at 1.91–2.04 Å, 2 K at 2.75–3.37 Å
   F (0.765, 0.990, 0.890): 1 Te at 1.99 Å, 2 K at 2.64–2.78 Å
   F (0.244, 0.431, 0.511): 1 Te at 2.06 Å, 3 K at 2.60–2.73 Å
   F (0.310, 0.894, 0.779): 1 Te at 2.01 Å, 1 K at 2.77 Å